# Relaxed crystal structures (calculated, from a machine-learned potential, ±5 kJ/mol per atom)

### HgAl2Se4
Space group Fd-3m (No. 227), 56 atoms in the conventional cell, origin choice 2
Cell: a = 10.776 Å
Al ×16 at 0.0000 0.2500 0.2500; neighbours 6 Se at 2.55 Å
Hg ×8 at 0.6250 0.1250 0.1250; neighbours 4 Se at 2.59 Å
Se ×32 at 0.7638 0.9862 0.9862; neighbours 3 Al at 2.55 Å, 1 Hg at 2.59 Å
Volume 156.4 Å³ per formula unit, formation energy -566 kJ/mol
Same arrangement of atoms: Al2FeO4, CdFe2O4, ZnTi2S4, ZnAl2Se4

### YbHg2Al
Space group Fm-3m (No. 225), 16 atoms in the conventional cell
Cell: a = 6.996 Å
Yb ×4 at 0.5000 0.0000 0.5000; neighbours 8 Hg at 3.03 Å, 6 Al at 3.50 Å
Al ×4 at 0.0000 0.5000 0.0000; neighbours 8 Hg at 3.03 Å, 6 Yb at 3.50 Å
Hg ×8 at 0.2500 0.7500 0.7500; neighbours 4 Yb at 3.03 Å, 4 Al at 3.03 Å
Volume 85.6 Å³ per formula unit, formation energy -152 kJ/mol
Same arrangement of atoms: CaLaCd2, LiGdIn2, LiEuTl2, SmYZn2

### Ho2Al
Space group Pnma (No. 62), 12 atoms in the conventional cell
Cell: a = 6.480 Å, b = 5.050 Å, c = 9.247 Å
Ho ×4 at 0.1904 0.7500 0.9258; neighbours 5 Al at 3.02–3.39 Å, 10 Ho at 3.38–4.59 Å
Ho ×4 at 0.0235 0.7500 0.2882; neighbours 5 Al at 3.13–3.51 Å, 10 Ho at 3.32–4.67 Å
Al ×4 at 0.7126 0.7500 0.9003; neighbours 10 Ho at 3.02–3.51 Å
Volume 75.7 Å³ per formula unit, formation energy -102 kJ/mol